Crystal structures (computed, ±1.2 kcal/mol per atom)

W3CoB3
Space group Cmcm (No. 63), 28 atoms in the conventional cell
Cell: a = 3.179 Å, b = 8.397 Å, c = 10.713 Å
Co ×4 at 0.0000 0.5000 0.5000; neighbours 4 B at 2.06 Å, 8 W at 2.64–2.68 Å, 2 Co at 3.18 Å
B ×4 at 0.0000 0.2090 0.7500; neighbours 2 B at 1.89 Å, 7 W at 2.31–2.46 Å
B ×8 at 0.5000 0.4142 0.1027; neighbours 1 B at 1.89 Å, 2 Co at 2.06 Å, 6 W at 2.33–2.49 Å
W ×4 at 0.5000 0.0014 0.7500; neighbours 7 B at 2.35–2.46 Å, 2 Co at 2.68 Å, 8 W at 2.84–3.18 Å
W ×8 at 0.0000 0.2111 0.1069; neighbours 6 B at 2.31–2.49 Å, 3 Co at 2.64–2.68 Å, 8 W at 2.84–3.18 Å
Volume 71.5 Å³ per formula unit, formation energy -69 kcal/mol

Li4Fe3WO8
Space group R-3m (No. 166), 48 atoms in the conventional cell
Cell: a = 5.982 Å, c = 14.437 Å
Li ×3 at 0.0000 0.0000 0.5000; neighbours 6 O at 2.26 Å
Li ×9 at 0.5000 0.0000 0.5000; neighbours 6 O at 2.06–2.21 Å
Fe ×9 at 0.8333 0.6667 0.6667; neighbours 6 O at 2.01–2.16 Å
W ×3 at 0.3333 0.6667 0.6667; neighbours 6 O at 1.95 Å
O ×6 at 0.0000 0.0000 0.2626; neighbours 3 Fe at 2.01 Å, 3 Li at 2.21 Å
O ×18 at 0.1825 0.3649 0.5859; neighbours 1 W at 1.95 Å, 3 Li at 2.06–2.26 Å, 2 Fe at 2.16 Å
Volume 149.1 Å³ per formula unit, formation energy -729 kcal/mol

RbAu4Sn4
Space group P-1 (No. 2), 36 atoms in the conventional cell
Cell: a = 8.767 Å, b = 9.240 Å, c = 12.910 Å, α = 102.25 °, β = 103.61 °, γ = 110.58 °
Rb ×2 at 0.5762 0.8522 0.5905; neighbours 10 Au at 3.39–4.39 Å, 6 Sn at 3.46–4.31 Å, 2 Rb at 4.04–4.30 Å
Rb ×2 at 0.2966 0.0341 0.0720; neighbours 7 Au at 3.40–4.11 Å, 7 Sn at 3.61–4.43 Å, 3 Rb at 4.04–4.85 Å
Sn ×2 at 0.4273 0.5222 0.7768; neighbours 4 Au at 2.75–3.09 Å, 3 Sn at 2.93–3.34 Å, 2 Rb at 3.73–4.31 Å
Sn ×2 at 0.8091 0.2897 0.7823; neighbours 4 Au at 2.71–3.40 Å, 3 Sn at 2.87–3.08 Å, 2 Rb at 3.77–3.82 Å
Sn ×2 at 0.2123 0.6908 0.7035; neighbours 4 Au at 2.77–3.16 Å, 4 Sn at 2.92–3.47 Å, 2 Rb at 3.78–4.09 Å
Sn ×2 at 0.0010 0.0879 0.7650; neighbours 2 Au at 2.65–2.98 Å, 3 Sn at 2.83–2.93 Å, 3 Rb at 3.46–4.43 Å
Sn ×2 at 0.8791 0.4094 0.5856; neighbours 3 Au at 2.76–2.81 Å, 3 Sn at 2.92–3.47 Å, 1 Rb at 3.68 Å
Sn ×2 at 0.1257 0.1654 0.5907; neighbours 4 Au at 2.74–2.81 Å, 3 Sn at 2.84–3.34 Å, 1 Rb at 3.92 Å
Sn ×2 at 0.3166 0.3369 0.9241; neighbours 4 Au at 2.69–3.20 Å, 3 Sn at 2.83–3.31 Å, 1 Rb at 3.69 Å
Sn ×2 at 0.0846 0.6100 0.8993; neighbours 3 Au at 2.69–2.80 Å, 2 Sn at 2.87–3.12 Å, 1 Rb at 3.61 Å
Au ×2 at 0.9738 0.8027 0.7881; neighbours 3 Sn at 2.65–2.96 Å, 3 Au at 2.76–2.98 Å, 3 Rb at 3.68–4.04 Å
Au ×2 at 0.3154 0.0212 0.8082; neighbours 3 Sn at 2.77–2.98 Å, 4 Au at 2.79–2.89 Å, 3 Rb at 3.43–4.39 Å
Au ×2 at 0.4669 0.2054 0.6847; neighbours 3 Sn at 2.71–3.09 Å, 4 Au at 2.79–2.96 Å, 2 Rb at 3.39–3.76 Å
Au ×2 at 0.6437 0.5102 0.6499; neighbours 5 Au at 2.73–2.98 Å, 3 Sn at 2.76–3.40 Å, 2 Rb at 3.58–3.61 Å
Au ×2 at 0.3795 0.6937 0.0670; neighbours 4 Sn at 2.69–3.20 Å, 3 Au at 2.81–2.98 Å, 2 Rb at 3.46–4.11 Å
Au ×2 at 0.2271 0.3787 0.1100; neighbours 4 Sn at 2.69–3.24 Å, 3 Au at 2.76–2.98 Å, 1 Rb at 3.40 Å
Au ×2 at 0.2863 0.4392 0.5379; neighbours 2 Au at 2.73–2.89 Å, 4 Sn at 2.74–3.16 Å, 2 Rb at 3.57 Å
Au ×2 at 0.8164 0.1161 0.4348; neighbours 4 Sn at 2.77–2.81 Å, 2 Au at 2.89 Å, 2 Rb at 3.50–3.86 Å
Volume 225.0 Å³ per formula unit, formation energy -9 kcal/mol

LaH6Cl3O9
Space group P-62c (No. 190), 38 atoms in the conventional cell
Cell: a = 7.992 Å, c = 8.306 Å
La ×2 at 0.6667 0.3333 0.2500; neighbours 9 O at 2.55 Å, 6 Cl at 3.75 Å
H ×12 at 0.6441 0.5378 0.6561; neighbours 1 O at 0.97 Å
Cl ×6 at 0.7643 0.0000 0.0000; neighbours 2 O at 1.56 Å, 2 La at 3.75 Å
O ×6 at 0.9736 0.4188 0.7500; neighbours 2 H at 0.97 Å, 1 La at 2.55 Å
O ×12 at 0.1866 0.7482 0.5110; neighbours 1 Cl at 1.56 Å, 1 La at 2.55 Å
Volume 229.8 Å³ per formula unit, formation energy -435 kcal/mol

Na2Mg5P4O16
Space group P-1 (No. 2), 27 atoms in the conventional cell
Cell: a = 5.141 Å, b = 7.886 Å, c = 8.070 Å, α = 110.60 °, β = 90.39 °, γ = 101.98 °
Na ×2 at 0.4349 0.9643 0.7033; neighbours 8 O at 2.39–2.83 Å
Mg ×2 at 0.0936 0.2545 0.7803; neighbours 6 O at 1.98–2.23 Å
Mg ×2 at 0.6381 0.4076 0.6730; neighbours 5 O at 1.91–2.06 Å
Mg ×1 at 0.0000 0.0000 0.0000; neighbours 6 O at 2.04–2.19 Å
P ×2 at 0.1327 0.2119 0.4302; neighbours 4 O at 1.49–1.56 Å
P ×2 at 0.6185 0.3018 0.0295; neighbours 4 O at 1.51–1.56 Å
O ×2 at 0.2582 0.8297 0.9136; neighbours 1 P at 1.51 Å, 1 Mg at 2.04 Å, 1 Na at 2.39 Å
O ×2 at 0.3289 0.1848 0.5624; neighbours 1 P at 1.56 Å, 2 Mg at 2.03–2.12 Å, 2 Na at 2.51–2.53 Å
O ×2 at 0.3185 0.2164 0.9681; neighbours 1 P at 1.55 Å, 2 Mg at 2.04–2.19 Å, 1 Na at 2.53 Å
O ×2 at 0.9322 0.9710 0.7333; neighbours 1 P at 1.54 Å, 2 Mg at 2.10 Å, 2 Na at 2.55–2.61 Å
O ×2 at 0.2421 0.6741 0.1338; neighbours 1 P at 1.56 Å, 2 Mg at 1.98–2.02 Å, 1 Na at 2.83 Å
O ×2 at 0.3435 0.5064 0.8245; neighbours 1 P at 1.53 Å, 2 Mg at 2.04–2.06 Å
O ×2 at 0.1129 0.7539 0.4678; neighbours 1 P at 1.53 Å, 2 Mg at 2.06–2.23 Å, 1 Na at 2.39 Å
O ×2 at 0.2663 0.3695 0.3765; neighbours 1 P at 1.49 Å, 1 Mg at 1.91 Å
Volume 298.5 Å³ per formula unit, formation energy -1818 kcal/mol

CrAsO4
Space group Pnma (No. 62), 24 atoms in the conventional cell
Cell: a = 8.950 Å, b = 6.240 Å, c = 4.750 Å
Cr ×4 at 0.0000 0.5000 0.5000; neighbours 6 O at 1.92–2.06 Å
As ×4 at 0.1807 0.2500 0.0214; neighbours 4 O at 1.66–1.72 Å
O ×8 at 0.3753 0.9757 0.6722; neighbours 1 As at 1.66 Å, 1 Cr at 1.92 Å
O ×4 at 0.1151 0.2500 0.6822; neighbours 1 As at 1.71 Å, 2 Cr at 2.06 Å
O ×4 at 0.3702 0.2500 0.0855; neighbours 1 As at 1.72 Å, 2 Cr at 1.99 Å
Volume 66.3 Å³ per formula unit, formation energy -254 kcal/mol